# Crystal structures (computed, from a machine-learned potential, ±0.05 eV per atom)

### Fe3C
Space group Pnma (No. 62), 16 atoms in the conventional cell
Cell: a = 5.086 Å, b = 6.611 Å, c = 4.495 Å
Fe ×4 at 0.0351 0.2500 0.8420
Fe ×8 at 0.1764 0.0651 0.3357
C ×4 at 0.8759 0.2500 0.4413
Volume 37.8 Å³ per formula unit, formation energy 0.43 eV per formula unit

---

### YMn6Sn6
Space group P6/mmm (No. 191), 13 atoms in the conventional cell
Cell: a = 5.476 Å, c = 8.959 Å
Y ×1 at 0.0000 0.0000 0.0000
Mn ×6 at 0.5000 0.0000 0.7521
Sn ×2 at 0.3333 0.6667 0.5000
Sn ×2 at 0.3333 0.6667 0.0000
Sn ×2 at 0.0000 0.0000 0.3362
Volume 232.7 Å³ per formula unit, formation energy -3.24 eV per formula unit
Same arrangement of atoms: SmMn6Sn6, YV6Sn6, TbNb6Sn6, MgMn6Sn6